Crystal structure (calculated, ±0.03 eV/atom)

### Al4Bi3Se12
Space group Ccce (No. 68), 152 atoms in the conventional cell, origin choice 2
Cell: a = 10.441 Å, b = 10.772 Å, c = 37.800 Å
Al ×8 at 0.2500 0.5000 0.9928; neighbours 4 Se at 2.36–2.43 Å
Al ×8 at 0.2500 0.5000 0.6625; neighbours 4 Se at 2.38–2.45 Å
Al ×8 at 0.7500 0.0000 0.4104; neighbours 4 Se at 2.34–2.48 Å
Al ×8 at 0.2500 0.5000 0.7448; neighbours 4 Se at 2.36–2.44 Å
Bi ×8 at 0.5000 0.7500 0.0347; neighbours 6 Se at 2.92–3.50 Å
Bi ×8 at 0.5000 0.7500 0.3848; neighbours 4 Se at 2.74–2.77 Å
Bi ×8 at 0.0000 0.2500 0.7079; neighbours 4 Se at 2.90–2.96 Å
Se ×16 at 0.2644 0.1716 0.0460; neighbours 2 Al at 2.36–2.48 Å, 1 Bi at 2.92 Å
Se ×16 at 0.2475 0.1945 0.3671; neighbours 1 Al at 2.38 Å, 1 Bi at 2.74 Å
Se ×16 at 0.2723 0.1943 0.7225; neighbours 1 Se at 2.40 Å, 1 Al at 2.44 Å, 1 Bi at 2.96 Å
Se ×16 at 0.5748 0.9912 0.2053; neighbours 2 Al at 2.36–2.45 Å, 1 Bi at 2.90 Å
Se ×16 at 0.5556 0.9834 0.5277; neighbours 1 Se at 2.42 Å, 1 Al at 2.43 Å, 2 Bi at 2.94–3.50 Å
Se ×16 at 0.5557 0.9989 0.8798; neighbours 1 Al at 2.34 Å, 1 Bi at 2.77 Å
Volume 531.4 Å³ per formula unit, formation energy -0.487 eV/atom